Relaxed crystal structures (calculated, ±0.05 eV per atom)

Mg6AlFeO8
Space group Amm2 (No. 38), 32 atoms in the conventional cell
Cell: a = 8.424 Å, b = 5.936 Å, c = 5.912 Å
Mg ×2; neighbours 6 O at 2.09–2.31 Å
Mg ×2; neighbours 6 O at 1.98–2.09 Å
Mg ×8; neighbours 6 O at 2.07–2.14 Å
Al ×2; neighbours 6 O at 1.91–2.28 Å
Fe ×2; neighbours 6 O at 2.09–2.23 Å
O ×4; neighbours 1 Al at 1.91 Å, 5 Mg at 2.09–2.31 Å
O ×4; neighbours 5 Mg at 1.98–2.10 Å, 1 Fe at 2.23 Å
O ×4; neighbours 2 Al at 1.91–2.28 Å, 2 Mg at 2.07 Å, 2 Fe at 2.09–2.11 Å
O ×4; neighbours 6 Mg at 2.09–2.14 Å
Volume 147.8 Å³ per formula unit, formation energy -43.77 eV per formula unit

K2BaCuN6O12
Space group Fmmm (No. 69), 88 atoms in the conventional cell
Cell: a = 10.575 Å, b = 10.619 Å, c = 11.097 Å
K ×8; neighbours 12 O at 3.09–3.19 Å
Ba ×4; neighbours 12 O at 2.82–2.85 Å
Cu ×4; neighbours 4 N at 2.02 Å
N ×8; neighbours 2 O at 1.25 Å, 1 Cu at 2.03 Å
N ×8; neighbours 2 O at 1.25 Å
N ×8; neighbours 2 O at 1.24 Å, 1 Cu at 2.02 Å
O ×16; neighbours 1 N at 1.24 Å, 1 Ba at 2.83 Å, 2 K at 3.16 Å
O ×16; neighbours 1 N at 1.25 Å, 1 Ba at 2.82 Å, 2 K at 3.09 Å
O ×16; neighbours 1 N at 1.25 Å, 1 Ba at 2.85 Å, 2 K at 3.19 Å
Volume 311.5 Å³ per formula unit, formation energy -18.35 eV per formula unit

MgH12N6O6
Space group Fmmm (No. 69), 100 atoms in the conventional cell
Cell: a = 6.321 Å, b = 11.403 Å, c = 13.216 Å
Mg ×4; neighbours 6 O at 2.02–2.08 Å
H ×16; neighbours 1 O at 0.97 Å
H ×32; neighbours 1 O at 0.97 Å
N ×16; neighbours 1 N at 1.18 Å
N ×8; neighbours 2 N at 1.18 Å
O ×8; neighbours 2 H at 0.97 Å, 1 Mg at 2.02 Å
O ×16; neighbours 2 H at 0.97 Å, 1 Mg at 2.08 Å
Volume 238.1 Å³ per formula unit, formation energy -19.12 eV per formula unit

Y2PdSi3
Space group P6/mmm (No. 191), 12 atoms in the conventional cell
Cell: a = 8.091 Å, c = 4.031 Å
Y ×3; neighbours 4 Pd at 3.08 Å, 8 Si at 3.09 Å, 8 Y at 4.03 Å
Y ×1; neighbours 12 Si at 3.08 Å, 8 Y at 4.03 Å
Si ×6; neighbours 2 Si at 2.33 Å, 1 Pd at 2.34 Å, 6 Y at 3.08 Å
Pd ×2; neighbours 3 Si at 2.34 Å, 6 Y at 3.08 Å
Volume 114.2 Å³ per formula unit, formation energy -5.73 eV per formula unit
Same arrangement of atoms: Er2PdSi3, Tm2PdSi3, Nd2PdSi3, Ce2RhSi3

---

Relaxed crystal structures (±0.05 eV/atom)

Cr3P4O14
Space group P-1 (No. 2), 21 atoms in the conventional cell
Cell: a = 5.286 Å, b = 6.870 Å, c = 7.143 Å, α = 78.23 °, β = 80.17 °, γ = 70.38 °
Cr ×2 at 0.8119 0.4858 0.6895; neighbours 6 O at 1.95–2.15 Å
Cr ×1 at 0.0000 0.0000 0.0000; neighbours 6 O at 2.09–2.55 Å
P ×2 at 0.2201 0.7350 0.6563; neighbours 4 O at 1.48–1.59 Å
P ×2 at 0.3319 0.3444 0.9155; neighbours 4 O at 1.50–1.56 Å
O ×2 at 0.5071 0.6824 0.5603; neighbours 1 P at 1.51 Å, 1 Cr at 1.95 Å
O ×2 at 0.9445 0.3483 0.4544; neighbours 1 P at 1.57 Å, 2 Cr at 2.00–2.02 Å
O ×2 at 0.6905 0.6889 0.8685; neighbours 1 P at 1.50 Å, 1 Cr at 1.96 Å
O ×2 at 0.1334 0.2651 0.8426; neighbours 1 P at 1.53 Å, 2 Cr at 2.15–2.20 Å
O ×2 at 0.0779 0.9430 0.7158; neighbours 1 P at 1.48 Å, 1 Cr at 2.09 Å
O ×2 at 0.2278 0.5881 0.8602; neighbours 2 P at 1.56–1.59 Å
O ×2 at 0.6240 0.2774 0.8250; neighbours 1 P at 1.52 Å, 2 Cr at 2.01–2.55 Å
Volume 237.7 Å³ per formula unit, formation energy -2.364 eV/atom

RbSnBr3
Space group P1 (No. 1), 5 atoms in the conventional cell
Cell: a = 5.753 Å, b = 5.754 Å, c = 5.767 Å, α = 88.76 °, β = 89.14 °, γ = 89.70 °
Rb ×1 at 0.9923 0.9812 0.9431; neighbours 10 Br at 3.62–4.39 Å
Sn ×1 at 0.5112 0.5071 0.5190; neighbours 6 Br at 2.83–2.94 Å
Br ×1 at 0.5205 0.5198 0.0286; neighbours 2 Sn at 2.83–2.94 Å, 4 Rb at 3.83–4.39 Å
Br ×1 at 0.0145 0.5091 0.5391; neighbours 2 Sn at 2.86–2.90 Å, 3 Rb at 3.62–4.34 Å
Br ×1 at 0.5114 0.0129 0.5401; neighbours 2 Sn at 2.84–2.92 Å, 3 Rb at 3.64–4.39 Å
Volume 190.8 Å³ per formula unit, formation energy -1.274 eV/atom

NaIrPb
Space group P-6m2 (No. 187), 3 atoms in the conventional cell
Cell: a = 4.682 Å, c = 3.128 Å
Na ×1 at 0.0000 0.0000 0.0000; neighbours 6 Pb at 3.12 Å, 6 Ir at 3.12 Å, 2 Na at 3.13 Å
Ir ×1 at 0.6667 0.3333 0.5000; neighbours 3 Pb at 2.70 Å, 6 Na at 3.12 Å, 2 Ir at 3.13 Å
Pb ×1 at 0.3333 0.6667 0.5000; neighbours 3 Ir at 2.70 Å, 6 Na at 3.12 Å, 2 Pb at 3.13 Å
Volume 59.4 Å³ per formula unit, formation energy 0.313 eV/atom